Crystal structures (calculated, machine-learned potential, ±0.03 eV/atom)

### Li2Ni3P4O14
Space group P-1 (No. 2), 23 atoms in the conventional cell
Cell: a = 5.419 Å, b = 6.873 Å, c = 7.158 Å, α = 100.26 °, β = 95.38 °, γ = 112.20 °
Li ×2 at 0.3345 0.9958 0.6887; neighbours 4 O at 1.90–2.02 Å
Ni ×1 at 0.0000 0.0000 0.0000; neighbours 6 O at 2.03–2.18 Å
Ni ×2 at 0.3278 0.5119 0.3264; neighbours 5 O at 1.99–2.05 Å
P ×2 at 0.0576 0.2778 0.6519; neighbours 4 O at 1.50–1.60 Å
P ×2 at 0.3649 0.7034 0.9379; neighbours 4 O at 1.50–1.59 Å
O ×2 at 0.6214 0.7318 0.8518; neighbours 1 P at 1.53 Å, 2 Ni at 2.04–2.18 Å
O ×2 at 0.2885 0.3450 0.5370; neighbours 1 P at 1.53 Å, 2 Ni at 1.99–2.03 Å
O ×2 at 0.4124 0.7120 0.1499; neighbours 1 P at 1.50 Å, 1 Ni at 1.99 Å, 1 Li at 2.01 Å
O ×2 at 0.0270 0.0815 0.7277; neighbours 1 P at 1.50 Å, 1 Li at 1.99 Å, 1 Ni at 2.13 Å
O ×2 at 0.1372 0.4696 0.8391; neighbours 2 P at 1.59 Å
O ×2 at 0.1990 0.7342 0.4647; neighbours 1 P at 1.52 Å, 1 Li at 2.02 Å, 1 Ni at 2.05 Å
O ×2 at 0.7641 0.1465 0.1080; neighbours 1 P at 1.51 Å, 1 Li at 1.90 Å, 1 Ni at 2.03 Å
Volume 239.1 Å³ per formula unit, formation energy -2.255 eV/atom

### Li2NiP4O12
Space group Pnma (No. 62), 76 atoms in the conventional cell
Cell: a = 9.225 Å, b = 9.118 Å, c = 9.946 Å
Li ×8 at 0.5086 0.0972 0.3312; neighbours 4 O at 1.96–2.11 Å
Ni ×4 at 0.5123 0.2500 0.6988; neighbours 6 O at 2.00–2.12 Å
P ×4 at 0.6895 0.7500 0.8905; neighbours 4 O at 1.48–1.59 Å
P ×8 at 0.7075 0.5422 0.1133; neighbours 4 O at 1.49–1.59 Å
P ×4 at 0.7287 0.2500 0.9839; neighbours 4 O at 1.47–1.59 Å
O ×4 at 0.5933 0.7500 0.7719; neighbours 1 P at 1.48 Å, 2 Li at 1.97 Å
O ×4 at 0.6102 0.7500 0.4717; neighbours 1 P at 1.49 Å, 1 Ni at 2.04 Å
O ×8 at 0.6138 0.5774 0.2308; neighbours 1 P at 1.49 Å, 1 Ni at 2.08 Å, 1 Li at 2.11 Å
O ×8 at 0.6334 0.0715 0.6222; neighbours 1 P at 1.49 Å, 1 Li at 2.07 Å, 1 Ni at 2.12 Å
O ×4 at 0.6364 0.2500 0.8639; neighbours 1 P at 1.47 Å, 1 Ni at 2.00 Å
O ×8 at 0.6420 0.6143 0.9813; neighbours 2 P at 1.59 Å
O ×4 at 0.6516 0.2500 0.3723; neighbours 1 P at 1.48 Å, 2 Li at 1.96 Å
O ×8 at 0.6794 0.1233 0.0836; neighbours 2 P at 1.56–1.59 Å
Volume 209.2 Å³ per formula unit, formation energy -2.416 eV/atom

### Li3NiP2O8
Space group P-1 (No. 2), 14 atoms in the conventional cell
Cell: a = 4.694 Å, b = 4.813 Å, c = 6.154 Å, α = 92.07 °, β = 91.83 °, γ = 111.92 °
Li ×1 at 0.5000 0.5000 0.5000; neighbours 6 O at 1.96–2.28 Å
Li ×2 at 0.8343 0.1946 0.2762; neighbours 4 O at 1.88–2.17 Å
Ni ×1 at 0.5000 0.5000 0.0000; neighbours 6 O at 1.87–2.15 Å
P ×2 at 0.8499 0.1525 0.7676; neighbours 4 O at 1.49–1.58 Å
O ×2 at 0.7873 0.7308 0.2206; neighbours 1 P at 1.58 Å, 1 Ni at 1.88 Å, 2 Li at 2.17–2.28 Å
O ×2 at 0.7372 0.2637 0.9742; neighbours 1 P at 1.55 Å, 1 Ni at 1.87 Å, 1 Li at 1.97 Å
O ×2 at 0.7428 0.8084 0.7640; neighbours 1 P at 1.54 Å, 2 Li at 2.01–2.14 Å, 1 Ni at 2.15 Å
O ×2 at 0.2492 0.7371 0.4337; neighbours 1 P at 1.49 Å, 2 Li at 1.88–1.96 Å
Volume 128.7 Å³ per formula unit, formation energy -2.301 eV/atom

### Li2NiP4O12
Space group P2_1/c (No. 14), 38 atoms in the conventional cell
Cell: a = 7.286 Å, b = 8.775 Å, c = 8.437 Å, β = 123.26 °
Li ×4 at 0.1815 0.6649 0.7968; neighbours 4 O at 1.83–2.19 Å
Ni ×2 at 0.0000 0.0000 0.5000; neighbours 6 O at 2.04–2.11 Å
P ×4 at 0.5157 0.5906 0.2092; neighbours 4 O at 1.47–1.59 Å
P ×4 at 0.2377 0.1962 0.8988; neighbours 4 O at 1.49–1.58 Å
O ×4 at 0.6435 0.7236 0.1855; neighbours 2 P at 1.56 Å
O ×4 at 0.7230 0.1144 0.4356; neighbours 1 P at 1.49 Å, 1 Li at 2.01 Å, 1 Ni at 2.04 Å
O ×4 at 0.6163 0.4418 0.2238; neighbours 1 P at 1.47 Å, 1 Li at 1.83 Å
O ×4 at 0.5544 0.6370 0.4081; neighbours 2 P at 1.58 Å
O ×4 at 0.1132 0.0652 0.7716; neighbours 1 P at 1.49 Å, 1 Ni at 2.05 Å, 1 Li at 2.09 Å
O ×4 at 0.9059 0.7986 0.5747; neighbours 1 P at 1.49 Å, 1 Ni at 2.11 Å, 1 Li at 2.19 Å
Volume 225.5 Å³ per formula unit, formation energy -2.374 eV/atom

### LiNiP2O7
Space group P2_1/c (No. 14), 44 atoms in the conventional cell
Cell: a = 4.878 Å, b = 13.766 Å, c = 9.186 Å, β = 120.40 °
Li ×4 at 0.0339 0.6399 0.6210; neighbours 4 O at 1.85–2.19 Å
Ni ×4 at 0.0043 0.3278 0.7655; neighbours 5 O at 1.85–2.03 Å
P ×4 at 0.5261 0.9536 0.7677; neighbours 4 O at 1.46–1.63 Å
P ×4 at 0.7019 0.1814 0.4844; neighbours 4 O at 1.50–1.59 Å
O ×4 at 0.0499 0.8072 0.3333; neighbours 1 P at 1.50 Å, 1 Ni at 2.03 Å, 1 Li at 2.05 Å
O ×4 at 0.3423 0.9304 0.5661; neighbours 2 P at 1.59–1.63 Å
O ×4 at 0.6187 0.7793 0.5524; neighbours 1 P at 1.52 Å, 1 Ni at 1.87 Å
O ×4 at 0.7974 0.2707 0.8655; neighbours 1 P at 1.54 Å, 1 Ni at 1.85 Å, 1 Li at 1.96 Å
O ×4 at 0.2859 0.5720 0.3246; neighbours 1 P at 1.55 Å, 1 Ni at 1.85 Å
O ×4 at 0.2022 0.3774 0.6528; neighbours 1 P at 1.55 Å, 1 Ni at 1.87 Å, 1 Li at 2.19 Å
O ×4 at 0.3770 0.9443 0.2068; neighbours 1 P at 1.46 Å, 1 Li at 1.85 Å
Volume 133.0 Å³ per formula unit, formation energy -2.097 eV/atom

### Li3Ni2P3O12
Space group P2_1/c (No. 14), 80 atoms in the conventional cell
Cell: a = 8.024 Å, b = 8.462 Å, c = 13.976 Å, β = 121.19 °
Li ×4 at 0.2780 0.0042 0.8257; neighbours 4 O at 1.94–2.04 Å
Li ×4 at 0.6038 0.4013 0.1956; neighbours 4 O at 1.81–2.00 Å
Li ×4 at 0.9830 0.7051 0.6605; neighbours 6 O at 1.95–2.35 Å
Ni ×4 at 0.6701 0.4673 0.4111; neighbours 5 O at 1.87–2.03 Å
Ni ×4 at 0.8624 0.0341 0.6142; neighbours 6 O at 1.80–2.04 Å
P ×4 at 0.5411 0.7516 0.0037; neighbours 4 O at 1.51–1.55 Å
P ×4 at 0.2400 0.8779 0.6302; neighbours 4 O at 1.49–1.58 Å
P ×4 at 0.9539 0.6160 0.3434; neighbours 4 O at 1.52–1.56 Å
O ×4 at 0.2562 0.3174 0.9418; neighbours 1 P at 1.51 Å, 1 Li at 1.95 Å, 1 Ni at 2.03 Å
O ×4 at 0.1699 0.3823 0.6026; neighbours 1 P at 1.53 Å, 1 Ni at 1.89 Å
O ×4 at 0.4778 0.1677 0.9027; neighbours 1 P at 1.55 Å, 1 Ni at 1.87 Å, 1 Li at 1.96 Å
O ×4 at 0.8940 0.0818 0.3224; neighbours 1 P at 1.56 Å, 2 Li at 1.94–2.01 Å, 1 Ni at 1.94 Å
O ×4 at 0.5124 0.8717 0.9128; neighbours 1 P at 1.55 Å, 1 Ni at 1.87 Å, 1 Li at 1.98 Å
O ×4 at 0.2566 0.6936 0.6514; neighbours 1 P at 1.58 Å, 1 Ni at 1.87 Å, 2 Li at 2.00–2.27 Å
O ×4 at 0.8525 0.4995 0.2421; neighbours 1 P at 1.56 Å, 1 Ni at 1.85 Å, 2 Li at 1.94–2.17 Å
O ×4 at 0.9693 0.7766 0.2999; neighbours 1 P at 1.52 Å, 1 Li at 2.01 Å, 1 Ni at 2.04 Å
O ×4 at 0.3851 0.6291 0.9378; neighbours 1 P at 1.51 Å, 1 Ni at 1.90 Å, 1 Li at 1.93 Å
O ×4 at 0.8745 0.1039 0.4959; neighbours 1 P at 1.52 Å, 1 Ni at 1.80 Å
O ×4 at 0.5735 0.0332 0.3038; neighbours 1 P at 1.49 Å, 1 Li at 1.81 Å
O ×4 at 0.8436 0.4601 0.5802; neighbours 1 P at 1.55 Å, 1 Ni at 2.03 Å, 2 Li at 2.04–2.35 Å
Volume 202.9 Å³ per formula unit, formation energy -2.143 eV/atom